## Crystal structures of RbCO2 (computed, ±3 kJ/mol)

A) Pbam, 62.3 Å³ per formula unit, energy above the lowest 0.0 kJ/mol; a = 6.251 Å, b = 11.204 Å, c = 3.561 Å
   Rb (0.594, 0.152, 0.000): 8 O at 2.91–2.98 Å
   C (0.568, 0.441, 0.500): 2 O at 1.25 Å, 1 C at 1.58 Å
   O (0.966, 0.156, 0.500): 1 C at 1.26 Å, 4 Rb at 2.91–2.93 Å
   O (0.768, 0.452, 0.500): 1 C at 1.25 Å, 4 Rb at 2.95–2.98 Å
B) P2_1/c, 65.0 Å³ per formula unit, energy above the lowest 2.6 kJ/mol; a = 6.228 Å, b = 10.301 Å, c = 8.200 Å, β = 98.7 °
   Rb (0.267, 0.584, 0.663): 10 O at 2.80–3.56 Å
   Rb (0.786, 0.703, 0.978): 9 O at 2.85–3.46 Å
   C (0.667, 0.109, 0.345): 2 O at 1.25 Å, 1 C at 1.53 Å
   C (0.811, 0.444, 0.725): 2 O at 1.26 Å, 1 C at 1.53 Å
   O (0.236, 0.445, 0.337): 1 C at 1.26 Å, 5 Rb at 2.94–3.15 Å
   O (0.962, 0.128, 0.194): 1 C at 1.26 Å, 5 Rb at 2.85–3.56 Å
   O (0.491, 0.159, 0.279): 1 C at 1.26 Å, 4 Rb at 2.87–3.04 Å
   O (0.737, 0.101, 0.496): 1 C at 1.25 Å, 5 Rb at 2.80–3.49 Å

* * *

## Crystal structures of RbCa3

A) I4/mmm, 199.8 Å³ per formula unit, energy above the lowest 0.0 kJ/mol
   Rb: 12 Ca at 4.11–4.18 Å
   Ca: 8 Ca at 4.11–4.18 Å, 4 Rb at 4.11 Å
   Ca: 8 Ca at 4.11 Å, 4 Rb at 4.18 Å

B) Fm-3m, 200.3 Å³ per formula unit, energy above the lowest 1.1 kJ/mol
   Rb: 14 Ca at 4.02–4.64 Å
   Ca: 4 Ca at 4.02 Å, 4 Rb at 4.02 Å
   Ca: 8 Ca at 4.02 Å, 6 Rb at 4.64 Å

C) Pm-3m, 201.9 Å³ per formula unit, energy above the lowest 4.6 kJ/mol
   Rb: 12 Ca at 4.15 Å
   Ca: 8 Ca at 4.15 Å, 4 Rb at 4.15 Å

* * *

## Crystal structures of RbCaMg14 (±7 meV/atom)

A) Amm2, 414.9 Å³ per formula unit, relative energy 9 meV/atom
   Rb: 2 Ca at 3.30 Å, 10 Mg at 3.34–3.52 Å
   Ca: 2 Rb at 3.30 Å, 10 Mg at 3.31–3.48 Å
   Mg: 6 to 12 Mg at 3.11–3.46 Å, 0 to 2 Ca at 3.31–3.48 Å, 0 to 2 Rb at 3.34–3.52 Å

B) P-6m2, 417.6 Å³ per formula unit, relative energy 0 meV/atom
   Rb: 12 Mg at 3.37–3.42 Å
   Ca: 12 Mg at 3.30–3.37 Å
   Mg: 8 to 12 Mg at 3.18–3.47 Å, 0 to 2 Ca at 3.30–3.37 Å, 0 to 2 Rb at 3.37–3.42 Å

* * *

## Crystal structures of Rb3Ca (±3 kJ/mol)

a) P6_3/mmc, 287.1 Å³ per formula unit, energy above the lowest 1.1 kJ/mol; a = 9.344 Å, c = 7.595 Å
   Rb (0.345, 0.172, 0.750): 8 Rb at 4.51–4.83 Å, 4 Ca at 4.61–4.67 Å
   Ca (0.667, 0.333, 0.250): 12 Rb at 4.61–4.67 Å
b) I4/mmm, 285.8 Å³ per formula unit, energy above the lowest 0.0 kJ/mol; a = 6.698 Å, c = 12.737 Å
   Rb (0.500, 0.000, 0.750): 4 Ca at 4.62 Å, 8 Rb at 4.62–4.74 Å
   Rb (0.500, 0.500, 0.000): 8 Rb at 4.62 Å, 4 Ca at 4.74 Å
   Ca (0.500, 0.500, 0.500): 12 Rb at 4.62–4.74 Å

* * *

## Reactions of solids, 0 K

3 RbCl + PbCl2 = Rb3PbCl5   -13 ± 6 kJ/mol
In2S3 + 2 Rb2S = Rb4In2S5   -240 ± 20 kJ/mol
3 ZrF4 + 5 CaF2 = Ca5Zr3F22   -93 ± 20 kJ/mol
KCl + TlCl = KTlCl2   5 ± 3 kJ/mol
2 SiO2 + Ce2O3 = Ce2Si2O7   -162 ± 18 kJ/mol
BN + NdN = NdBN2   -11 ± 13 kJ/mol
5 Sb2O3 + 3 Tb2O3 = 2 Tb3Sb5O12   -380 ± 60 kJ/mol
2 BiF3 + 3 BaF2 = Ba3Bi2F12   30 ± 12 kJ/mol
MgS + 2 Ho2S3 = MgHo4S7   20 ± 30 kJ/mol
MgS + 2 Y2S3 = MgY4S7   23 ± 30 kJ/mol

* * *

## Crystal structures of RbMnCl3O2 (±5 kJ/mol)

A) P-1, 169.9 Å³ per formula unit, relative energy 39.7 kJ/mol; a = 6.501 Å, b = 6.641 Å, c = 8.725 Å, α = 81.4 °, β = 70.9 °, γ = 73.0 °
   Rb (0.933, 0.838, 0.810): 1 O at 3.10 Å, 8 Cl at 3.24–3.42 Å
   Mn (0.346, 0.270, 0.687): 2 O at 1.58 Å, 3 Cl at 2.22–2.35 Å
   Cl (0.393, 0.960, 0.824): 1 Mn at 2.22 Å, 3 Rb at 3.32–3.42 Å
   Cl (0.963, 0.332, 0.839): 1 Mn at 2.35 Å, 3 Rb at 3.29–3.39 Å
   Cl (0.722, 0.178, 0.556): 1 Mn at 2.28 Å, 2 Rb at 3.24 Å
   O (0.363, 0.466, 0.763): 1 Mn at 1.59 Å, 1 Rb at 3.10 Å
   O (0.720, 0.697, 0.475): 1 Mn at 1.58 Å

B) Pcca, 163.7 Å³ per formula unit, relative energy 0.0 kJ/mol; a = 8.920 Å, b = 6.616 Å, c = 11.096 Å
   Rb (0.250, 0.000, 0.879): 4 O at 3.21–3.30 Å, 8 Cl at 3.32–3.57 Å
   Mn (0.000, 0.554, 0.750): 2 O at 1.99 Å, 4 Cl at 2.26–2.56 Å
   Cl (0.091, 0.778, 0.615): 1 Mn at 2.26 Å, 3 Rb at 3.32–3.57 Å
   Cl (0.250, 0.500, 0.859): 2 Mn at 2.56 Å, 2 Rb at 3.32 Å
   O (0.034, 0.268, 0.699): 1 O at 1.28 Å, 1 Mn at 1.99 Å, 2 Rb at 3.21–3.30 Å